# Relaxed crystal structures (computed, ±0.7 kcal/mol per atom)

K2SrV3O9
Space group Pnma (No. 62), 60 atoms in the conventional cell
Cell: a = 10.173 Å, b = 5.386 Å, c = 15.999 Å
K ×4 at 0.5248 0.2500 0.5689
K ×4 at 0.4730 0.2500 0.2876
Sr ×4 at 0.4721 0.2500 0.8860
V ×4 at 0.2100 0.7500 0.5945
V ×4 at 0.8099 0.7500 0.5442
V ×4 at 0.2467 0.7500 0.2300
O ×8 at 0.1753 0.9975 0.6807
O ×8 at 0.1400 0.5090 0.5146
O ×4 at 0.0823 0.7500 0.2205
O ×4 at 0.4046 0.7500 0.8688
O ×4 at 0.7273 0.2500 0.6671
O ×4 at 0.1327 0.2500 0.0811
O ×4 at 0.8509 0.2500 0.0610
Volume 219.2 Å³ per formula unit, formation energy -920 kcal/mol

---

KSrVO4
Space group P2_12_12_1 (No. 19), 28 atoms in the conventional cell
Cell: a = 5.801 Å, b = 7.419 Å, c = 9.899 Å
K ×4 at 0.9843 0.0932 0.5776
Sr ×4 at 0.4786 0.2491 0.8018
V ×4 at 0.9850 0.5249 0.5842
O ×4 at 0.0066 0.9289 0.0737
O ×4 at 0.7443 0.5574 0.1734
O ×4 at 0.5681 0.2517 0.0633
O ×4 at 0.2615 0.5162 0.1692
Volume 106.5 Å³ per formula unit, formation energy -457 kcal/mol

---

KSrVO4
Space group Pnma (No. 62), 28 atoms in the conventional cell
Cell: a = 7.414 Å, b = 5.784 Å, c = 9.930 Å
K ×4 at 0.6522 0.7500 0.9214
Sr ×4 at 0.4985 0.7500 0.3016
V ×4 at 0.2239 0.7500 0.9166
O ×8 at 0.7119 0.4938 0.1695
O ×4 at 0.3176 0.7500 0.0751
O ×4 at 0.0028 0.2500 0.0644
Volume 106.5 Å³ per formula unit, formation energy -457 kcal/mol

---

KSrYWO6
Space group F-43m (No. 216), 40 atoms in the conventional cell
Cell: a = 8.239 Å
K ×4 at 0.7500 0.7500 0.7500
Sr ×4 at 0.7500 0.7500 0.2500
Y ×4 at 0.5000 0.0000 0.5000
W ×4 at 0.5000 0.5000 0.5000
O ×24 at 0.2321 0.0000 0.5000
Volume 139.8 Å³ per formula unit, formation energy -685 kcal/mol
Same arrangement of atoms: CaEuYNbO6, EuMnBiNbO6, NaCaNbWO6, NaEuHfNbO6

---

K3TaO8
Space group I-42m (No. 121), 24 atoms in the conventional cell
Cell: a = 6.765 Å, c = 7.742 Å
K ×4 at 0.5000 0.0000 0.2500
K ×2 at 0.0000 0.0000 0.5000
Ta ×2 at 0.0000 0.0000 0.0000
O ×8 at 0.3600 0.3600 0.3090
O ×8 at 0.2863 0.2863 0.4814
Volume 177.1 Å³ per formula unit, formation energy -452 kcal/mol
Same arrangement of atoms: Rb3CrO8, Rb3TaO8, Cs3TaO8

---

KTa2O6
Space group Cm (No. 8), 36 atoms in the conventional cell
Cell: a = 12.787 Å, b = 7.562 Å, c = 7.438 Å, β = 124.95 °
K ×4 at 0.2572 0.7349 0.0113
Ta ×4 at 0.2472 0.2373 0.5097
Ta ×2 at 0.4924 0.0000 0.4968
Ta ×2 at 0.4886 0.0000 0.9851
O ×2 at 0.0593 0.5000 0.8100
O ×2 at 0.1808 0.0000 0.4231
O ×4 at 0.8787 0.3026 0.8183
O ×4 at 0.3713 0.1802 0.4370
O ×2 at 0.4339 0.0000 0.1799
O ×2 at 0.3018 0.5000 0.5191
O ×4 at 0.6393 0.1551 0.2021
O ×4 at 0.1281 0.3171 0.5646
Volume 147.4 Å³ per formula unit, formation energy -546 kcal/mol

---

KTaO3
Space group Pm-3m (No. 221), 5 atoms in the conventional cell
Cell: a = 3.977 Å
K ×1 at 0.0000 0.0000 0.0000
Ta ×1 at 0.5000 0.5000 0.5000
O ×3 at 0.5000 0.0000 0.5000
Volume 62.9 Å³ per formula unit, formation energy -338 kcal/mol
Same arrangement of atoms: CdSiO3, EuGeO3, ZrTiO3, NiAcO3

---

KTa3Te2O12
Space group Pbcm (No. 57), 72 atoms in the conventional cell
Cell: a = 3.936 Å, b = 14.882 Å, c = 17.418 Å
K ×4 at 0.2258 0.5706 0.2500
Ta ×4 at 0.2462 0.2938 0.2500
Ta ×8 at 0.7572 0.6492 0.0693
Te ×8 at 0.6169 0.4133 0.0976
O ×8 at 0.2790 0.4345 0.0237
O ×8 at 0.7053 0.5303 0.1302
O ×8 at 0.2830 0.3968 0.1733
O ×8 at 0.2855 0.2069 0.1683
O ×4 at 0.7771 0.3021 0.2500
O ×4 at 0.7095 0.7500 0.0000
O ×8 at 0.2234 0.6443 0.0669
Volume 255.1 Å³ per formula unit, formation energy -1003 kcal/mol

### KPrVWO6
Space group F-43m (No. 216), 40 atoms in the conventional cell
Cell: a = 7.791 Å
K ×4 at 0.2500 0.7500 0.7500
Pr ×4 at 0.7500 0.7500 0.7500
V ×4 at 0.5000 0.0000 0.5000
W ×4 at 0.5000 0.5000 0.5000
O ×24 at 0.2525 0.0000 0.0000
Volume 118.2 Å³ per formula unit, formation energy −618 kcal/mol
Same arrangement of atoms: SrInGaWO6, NaBaNdMnO6, BaLaFeTiO6, SrInHfNbO6

---

### KZnPrWO6
Space group F-43m (No. 216), 40 atoms in the conventional cell
Cell: a = 7.864 Å
K ×4 at 0.7500 0.7500 0.7500
Pr ×4 at 0.2500 0.7500 0.7500
Zn ×4 at 0.5000 0.5000 0.0000
W ×4 at 0.0000 0.0000 0.5000
O ×24 at 0.7586 0.0000 0.5000
Volume 121.6 Å³ per formula unit, formation energy −578 kcal/mol
Same arrangement of atoms: NaCaSmWO6, SmEuNbVO6, NaNdMnWO6, CaTbEuNbO6

---

### KPrZr2O6
Space group Cm (No. 8), 20 atoms in the conventional cell
Cell: a = 8.119 Å, b = 8.064 Å, c = 5.779 Å, β = 134.12 °
K ×2 at 0.0053 0.5000 0.0049
Pr ×2 at 0.5238 0.5000 0.0010
Zr ×4 at 0.0030 0.2509 0.5003
O ×4 at 0.7349 0.2835 0.9995
O ×2 at 0.9400 0.5000 0.4976
O ×2 at 0.5112 0.5000 0.4005
O ×4 at 0.2723 0.3097 0.5483
Volume 135.8 Å³ per formula unit, formation energy −807 kcal/mol

---

### KPt3O4
Space group Pm-3n (No. 223), 16 atoms in the conventional cell
Cell: a = 5.755 Å
K ×2 at 0.5000 0.5000 0.5000
Pt ×6 at 0.7500 0.5000 0.0000
O ×8 at 0.7500 0.7500 0.7500
Volume 95.3 Å³ per formula unit, formation energy −135 kcal/mol
Same arrangement of atoms: SrPd3O4, Pd3NdS4, Pd3PrS4, SrPt3O4

---

### K3Pt2O4
Space group Cmcm (No. 63), 36 atoms in the conventional cell
Cell: a = 6.066 Å, b = 9.136 Å, c = 11.504 Å
K ×4 at 0.5000 0.2144 0.7500
K ×8 at 0.5000 0.1462 0.4330
Pt ×4 at 0.5000 0.4194 0.2500
Pt ×4 at 0.0000 0.0000 0.0000
O ×16 at 0.7888 0.9167 0.1149
Volume 159.4 Å³ per formula unit, formation energy −237 kcal/mol

---

### K2PtO6
Space group P-1 (No. 2), 9 atoms in the conventional cell
Cell: a = 5.336 Å, b = 5.460 Å, c = 6.136 Å, α = 79.52 °, β = 77.61 °, γ = 88.60 °
K ×2 at 0.2393 0.7408 0.5312
Pt ×1 at 0.0000 0.0000 0.0000
O ×2 at 0.7594 0.7611 0.4460
O ×2 at 0.1302 0.2703 0.7767
O ×2 at 0.5506 0.5468 0.9043
Volume 171.7 Å³ per formula unit, formation energy −95 kcal/mol

---

### K4Pt2S5O20
Space group P-1 (No. 2), 124 atoms in the conventional cell
Cell: a = 9.645 Å, b = 13.215 Å, c = 14.820 Å, α = 101.15 °, β = 96.34 °, γ = 102.67 °
K: neighbours 7 to 12 O at 2.58–3.46 Å
Pt: neighbours 5 O at 1.99–2.12 Å, 1 Pt at 2.47–2.49 Å
S: neighbours 4 O at 1.43–1.54 Å
O: neighbours 1 S at 1.43–1.54 Å, 0 to 1 Pt at 1.99–2.12 Å, 0 to 3 K at 2.58–3.46 Å
Volume 446.3 Å³ per formula unit, formation energy −1168 kcal/mol

---

### K3Pt2S6O24
Space group C2 (No. 5), 140 atoms in the conventional cell
Cell: a = 17.875 Å, b = 9.432 Å, c = 12.466 Å, β = 106.03 °
K ×4 at 0.3299 0.2369 0.1658
K ×4 at 0.1691 0.2625 0.3320
K ×2 at 0.5000 0.7983 0.5000
K ×2 at 0.0000 0.7023 0.0000
Pt ×4 at 0.1938 0.2474 0.7921
Pt ×4 at 0.3049 0.2526 0.7089
S ×4 at 0.0215 0.2793 0.8281
S ×4 at 0.4797 0.2209 0.6722
S ×4 at 0.3128 0.0139 0.8785
S ×4 at 0.1853 0.4860 0.6232
S ×4 at 0.1680 0.0700 0.5800
S ×4 at 0.3302 0.4298 0.9215
O ×4 at 0.4973 0.7901 0.7087
O ×4 at 0.0037 0.7102 0.7917
O ×4 at 0.0021 0.4058 0.8855
O ×4 at 0.4998 0.0945 0.6153
O ×4 at 0.4729 0.6791 0.8721
O ×4 at 0.0287 0.8214 0.6290
O ×4 at 0.1049 0.2417 0.8722
O ×4 at 0.3965 0.2574 0.6278
O ×4 at 0.2274 0.0566 0.8564
O ×4 at 0.2717 0.4383 0.6435
O ×4 at 0.3398 0.0684 0.7765
O ×4 at 0.1599 0.4367 0.7248
O ×4 at 0.3155 0.8632 0.8729
O ×4 at 0.1863 0.6370 0.6258
O ×4 at 0.3592 0.0826 0.9768
O ×4 at 0.1412 0.4171 0.5233
O ×4 at 0.2411 0.1599 0.5748
O ×4 at 0.2608 0.3389 0.9299
O ×4 at 0.1287 0.1538 0.6546
O ×4 at 0.3690 0.3473 0.8416
O ×4 at 0.1162 0.0742 0.4702
O ×4 at 0.3861 0.4258 0.0281
O ×4 at 0.1966 0.9367 0.6283
O ×4 at 0.3041 0.5633 0.8712
Volume 505.0 Å³ per formula unit, formation energy −1091 kcal/mol

# Average Li voltages between lowest structures, 0 K (±0.15 V)

composition without Li	step	Li per unit of it	voltage against Li metal (V)
KNb2PO8	KNb2PO8 to K3Li2Nb6P3O24	0 to 0.67	1.84
KSnO2	KSnO2 to KLiSnO2	0 to 1	1.50

# Mixtures of solids and their lowest-energy products at 0 K

K2O + SrO: no products of lower energy found
CaS + Co: no products of lower energy found
RuBr3 + 3 Cs -> Ru + 3 CsBr   -254 ± 3 kcal/mol
FeCl3 + MnCl2: no products of lower energy found
MnBr2 + MgBr2: no products of lower energy found
Ir2S3 + Os: no products of lower energy found
LuN + Mg: no products of lower energy found
Gd2Se3 + In2Se3: no products of lower energy found

# Relaxed crystal structures (±0.7 kcal/mol per atom)

### K2ZnP4O12
Space group Cc (No. 9), 76 atoms in the conventional cell
Cell: a = 11.060 Å, b = 12.437 Å, c = 7.586 Å, β = 102.79 °
K ×4; neighbours 11 O at 2.76–3.50 Å
K ×4; neighbours 8 O at 2.60–3.12 Å
Zn ×4; neighbours 6 O at 2.02–2.27 Å
P ×4; neighbours 4 O at 1.48–1.59 Å
P ×4; neighbours 4 O at 1.47–1.60 Å
P ×4; neighbours 4 O at 1.47–1.60 Å
P ×4; neighbours 4 O at 1.48–1.60 Å
O ×4; neighbours 1 P at 1.47 Å, 3 K at 2.64–3.26 Å
O ×4; neighbours 1 P at 1.49 Å, 1 Zn at 2.08 Å, 2 K at 2.90–3.14 Å
O ×4; neighbours 2 P at 1.58 Å, 1 K at 3.13 Å
O ×4; neighbours 2 P at 1.60 Å, 1 K at 2.80 Å
O ×4; neighbours 1 P at 1.49 Å, 1 Zn at 2.02 Å, 3 K at 2.91–3.50 Å
O ×4; neighbours 1 P at 1.47 Å, 2 K at 2.60–2.77 Å
O ×4; neighbours 2 P at 1.60 Å, 1 K at 2.97 Å
O ×4; neighbours 1 P at 1.49 Å, 1 Zn at 2.27 Å, 2 K at 2.67–2.82 Å
O ×4; neighbours 1 P at 1.48 Å, 1 Zn at 2.03 Å, 1 K at 3.12 Å
O ×4; neighbours 2 P at 1.59 Å
O ×4; neighbours 1 P at 1.49 Å, 1 Zn at 2.18 Å, 2 K at 2.85–2.87 Å
O ×4; neighbours 1 P at 1.48 Å, 1 Zn at 2.05 Å, 1 K at 3.42 Å
Volume 254.4 Å³ per formula unit, formation energy -1089 kcal/mol

### K2ZrP2O8
Space group P-3 (No. 147), 13 atoms in the conventional cell
Cell: a = 5.124 Å, c = 9.010 Å
K ×2; neighbours 7 O at 2.60–2.96 Å
Zr ×1; neighbours 6 O at 2.07 Å
P ×2; neighbours 4 O at 1.51–1.54 Å
O ×2; neighbours 1 P at 1.51 Å, 4 K at 2.60–2.96 Å
O ×6; neighbours 1 P at 1.54 Å, 1 Zr at 2.07 Å, 1 K at 2.83 Å
Volume 204.8 Å³ per formula unit, formation energy -874 kcal/mol

### KZrP2O8
Space group C2/m (No. 12), 24 atoms in the conventional cell
Cell: a = 9.195 Å, b = 5.354 Å, c = 7.114 Å, β = 98.07 °
K ×2; neighbours 10 O at 2.77–2.97 Å
Zr ×2; neighbours 6 O at 2.06 Å
P ×4; neighbours 4 O at 1.52–1.55 Å
O ×8; neighbours 1 P at 1.53 Å, 1 Zr at 2.06 Å, 1 K at 2.77 Å
O ×4; neighbours 1 P at 1.52 Å, 1 Zr at 2.06 Å, 1 K at 2.97 Å
O ×4; neighbours 1 P at 1.55 Å, 2 K at 2.88 Å
Volume 173.4 Å³ per formula unit, formation energy -746 kcal/mol

### K2PbO3
Space group Cmc2_1 (No. 36), 24 atoms in the conventional cell
Cell: a = 10.550 Å, b = 6.916 Å, c = 5.948 Å
K ×8; neighbours 6 O at 2.64–3.07 Å
Pb ×4; neighbours 5 O at 2.01–2.19 Å
O ×8; neighbours 2 Pb at 2.16–2.19 Å, 4 K at 2.66–3.07 Å
O ×4; neighbours 1 Pb at 2.01 Å, 4 K at 2.64–2.75 Å
Volume 108.5 Å³ per formula unit, formation energy -194 kcal/mol

### K4PbO3
Space group Pbca (No. 61), 64 atoms in the conventional cell
Cell: a = 6.527 Å, b = 11.296 Å, c = 18.512 Å
K ×8; neighbours 4 O at 2.66–3.50 Å
K ×8; neighbours 5 O at 2.63–3.52 Å
K ×8; neighbours 5 O at 2.66–2.90 Å
K ×8; neighbours 3 O at 2.58–2.66 Å
Pb ×8; neighbours 3 O at 2.15–2.17 Å
O ×8; neighbours 1 Pb at 2.17 Å, 6 K at 2.63–3.50 Å
O ×8; neighbours 1 Pb at 2.17 Å, 5 K at 2.61–2.77 Å
O ×8; neighbours 1 Pb at 2.15 Å, 6 K at 2.58–3.52 Å
Volume 170.6 Å³ per formula unit, formation energy -255 kcal/mol

### K6Pb2O5
Space group P-1 (No. 2), 26 atoms in the conventional cell
Cell: a = 6.324 Å, b = 7.535 Å, c = 12.383 Å, α = 78.69 °, β = 83.99 °, γ = 87.90 °
K ×2; neighbours 5 O at 2.65–2.99 Å
K ×2; neighbours 4 O at 2.59–2.83 Å
K ×2; neighbours 4 O at 2.61–2.73 Å
K ×2; neighbours 4 O at 2.64–2.75 Å
K ×2; neighbours 4 O at 2.65–2.74 Å
K ×2; neighbours 3 O at 2.58–2.65 Å
Pb ×2; neighbours 3 O at 2.14–2.26 Å
Pb ×2; neighbours 3 O at 2.13–2.25 Å
O ×2; neighbours 2 Pb at 2.25 Å, 4 K at 2.65–2.99 Å
O ×2; neighbours 1 Pb at 2.13 Å, 5 K at 2.61–2.74 Å
O ×2; neighbours 1 Pb at 2.14 Å, 5 K at 2.64–2.83 Å
O ×2; neighbours 1 Pb at 2.13 Å, 5 K at 2.58–2.74 Å
O ×2; neighbours 1 Pb at 2.14 Å, 5 K at 2.59–2.75 Å
Volume 287.7 Å³ per formula unit, formation energy -418 kcal/mol

### K2PbO3
Space group P6_3/mcm (No. 193), 24 atoms in the conventional cell
Cell: a = 5.955 Å, c = 12.307 Å
K ×6; neighbours 6 O at 2.58–2.81 Å
K ×2; neighbours 6 O at 2.61 Å
Pb ×4; neighbours 6 O at 2.22 Å
O ×12; neighbours 2 Pb at 2.22 Å, 4 K at 2.58–2.81 Å
Volume 94.5 Å³ per formula unit, formation energy -197 kcal/mol

### KPb2Ta5O15
Space group Pc (No. 7), 46 atoms in the conventional cell
Cell: a = 3.919 Å, b = 12.593 Å, c = 12.638 Å, β = 90.19 °
K ×2; neighbours 13 O at 2.79–3.51 Å
Ta ×2; neighbours 6 O at 1.87–2.16 Å
Ta ×2; neighbours 6 O at 1.91–2.05 Å
Ta ×2; neighbours 6 O at 1.90–2.05 Å
Ta ×2; neighbours 6 O at 1.87–2.14 Å
Ta ×2; neighbours 6 O at 1.86–2.07 Å
Pb ×2; neighbours 12 O at 2.52–2.96 Å
Pb ×2; neighbours 8 O at 2.38–3.09 Å
O ×2; neighbours 2 Ta at 2.03–2.07 Å, 2 Pb at 2.38–2.43 Å
O ×2; neighbours 2 Ta at 1.89–1.96 Å, 2 K at 3.00–3.06 Å
O ×2; neighbours 2 Ta at 1.86–2.02 Å, 2 K at 2.87–2.92 Å
O ×2; neighbours 2 Ta at 1.87–2.07 Å, 2 Pb at 2.94–3.00 Å
O ×2; neighbours 2 Ta at 1.97–1.99 Å, 2 Pb at 2.66–2.79 Å
O ×2; neighbours 2 Ta at 1.91–2.02 Å, 1 Pb at 2.77 Å, 1 K at 3.04 Å
O ×2; neighbours 2 Ta at 1.90–2.02 Å, 1 Pb at 2.96 Å, 1 K at 3.33 Å
O ×2; neighbours 2 Ta at 1.97–1.99 Å, 1 Pb at 2.52 Å, 1 K at 3.29 Å
O ×2; neighbours 2 Ta at 1.87–2.05 Å
O ×2; neighbours 2 Ta at 1.89–2.05 Å, 2 K at 2.79–2.82 Å
O ×2; neighbours 2 Ta at 1.97–1.99 Å, 1 Pb at 2.50 Å, 1 K at 3.34 Å
O ×2; neighbours 2 Ta at 1.90–2.14 Å, 2 Pb at 2.60–2.71 Å
O ×2; neighbours 2 Ta at 1.97–1.99 Å, 2 Pb at 2.84–2.95 Å, 2 K at 3.14–3.18 Å
O ×2; neighbours 2 Ta at 1.92–2.16 Å, 4 Pb at 2.79–3.09 Å
O ×2; neighbours 2 Ta at 1.95–2.12 Å, 2 Pb at 2.60–2.71 Å, 1 K at 3.51 Å
Volume 311.9 Å³ per formula unit, formation energy -1462 kcal/mol

# Mixtures of solids and their lowest-energy products at 0 K

K2O + 2 Li ⟶ 2 K + Li2O   -2.60 ± 0.1 eV
Yb2Se3 + BeSe: no products of lower energy found
As2S3 + Ir2S3 ⟶ 4 S + 2 IrAsS   -0.93 ± 0.3 eV
3 IrF4 + 4 Tl ⟶ 3 Ir + 4 TlF3   -9.62 ± 0.4 eV
CoF2 + W: no products of lower energy found
3 CsF + BiF3 ⟶ Cs3BiF6   -0.18 ± 0.07 eV
Ac2S3 + 3 Gd ⟶ 2 Ac + 3 GdS   -1.33 ± 0.7 eV
AlN + Ac: no products of lower energy found